Relaxed crystal structures (computed, ±0.05 eV/atom)

EuZn2Si2
Space group I4/mmm (No. 139), 10 atoms in the conventional cell
Cell: a = 4.249 Å, c = 10.211 Å
Eu ×2; neighbours 8 Si at 3.23 Å, 8 Zn at 3.32 Å, 4 Eu at 4.25 Å
Zn ×4; neighbours 4 Si at 2.53 Å, 4 Zn at 3.00 Å, 4 Eu at 3.32 Å
Si ×4; neighbours 1 Si at 2.37 Å, 4 Zn at 2.53 Å, 4 Eu at 3.23 Å
Volume 92.2 Å³ per formula unit, formation energy -0.375 eV/atom
Same arrangement of atoms: YbRh2Ge2, YAu2Si2, PuRh2Si2, DyCu2Ge2

Na2Sb4O11
Space group R-3c (No. 167), 102 atoms in the conventional cell
Cell: a = 6.198 Å, c = 35.399 Å
Na ×12; neighbours 7 O at 2.43–2.65 Å
Sb ×18; neighbours 7 O at 1.94–2.39 Å
Sb ×6; neighbours 6 O at 1.99 Å
O ×36; neighbours 2 Sb at 1.94–1.99 Å, 2 Na at 2.43–2.57 Å
O ×18; neighbours 3 Sb at 1.98–2.39 Å
O ×12; neighbours 3 Sb at 2.02 Å, 1 Na at 2.65 Å
Volume 196.3 Å³ per formula unit, formation energy -1.734 eV/atom
Same arrangement of atoms: Na2Ta4O11

MgSbF5
Space group Cc (No. 9), 28 atoms in the conventional cell
Cell: a = 8.948 Å, b = 5.562 Å, c = 9.204 Å, β = 113.93 °
Mg ×4; neighbours 5 F at 1.89–1.98 Å
Sb ×4; neighbours 5 F at 1.96–2.09 Å
F ×4; neighbours 1 Sb at 1.96 Å, 1 Mg at 1.98 Å
F ×4; neighbours 1 Mg at 1.92 Å, 1 Sb at 2.05 Å
F ×4; neighbours 1 Mg at 1.94 Å, 1 Sb at 2.09 Å
F ×4; neighbours 1 Mg at 1.89 Å, 1 Sb at 2.06 Å
F ×4; neighbours 1 Mg at 1.94 Å, 1 Sb at 2.08 Å
Volume 104.7 Å³ per formula unit, formation energy -2.944 eV/atom

NaNd2IrO6
Space group P2_1/c (No. 14), 20 atoms in the conventional cell
Cell: a = 5.469 Å, b = 5.904 Å, c = 9.479 Å, β = 124.24 °
Na ×2; neighbours 6 O at 2.22–2.30 Å
Nd ×4; neighbours 8 O at 2.31–2.85 Å
Ir ×2; neighbours 6 O at 1.96–1.98 Å
O ×4; neighbours 1 Ir at 1.98 Å, 1 Na at 2.30 Å, 3 Nd at 2.37–2.85 Å
O ×4; neighbours 1 Ir at 1.96 Å, 1 Na at 2.22 Å, 2 Nd at 2.31–2.36 Å
O ×4; neighbours 1 Ir at 1.97 Å, 1 Na at 2.26 Å, 3 Nd at 2.34–2.70 Å
Volume 126.5 Å³ per formula unit, formation energy -2.498 eV/atom